Li3MnVP3O12 polymorphs (computed, ±3 kcal/mol)

1) P1, 216.7 Å³ per formula unit, relative energy 9.6 kcal/mol; a = 8.263 Å, b = 8.326 Å, c = 14.974 Å, α = 76.4 °, β = 74.6 °, γ = 61.6 °
   Li: 4 to 6 O at 1.92–2.46 Å
   Mn: 6 O at 1.86–2.27 Å
   V: 6 O at 1.92–2.09 Å
   P: 4 O at 1.51–1.56 Å
   O: 1 P at 1.51–1.56 Å, 0 to 1 V at 1.92–2.09 Å, 0 to 2 Li at 1.92–2.46 Å, 0 to 1 Mn at 1.86–2.27 Å

2) P1, 216.8 Å³ per formula unit, relative energy 8.9 kcal/mol; a = 8.288 Å, b = 8.322 Å, c = 8.543 Å, α = 117.9 °, β = 91.5 °, γ = 118.5 °
   Li: 4 to 6 O at 1.91–2.40 Å
   Mn: 6 O at 1.85–2.29 Å
   V: 6 O at 1.93–2.08 Å
   P: 4 O at 1.51–1.56 Å
   O: 1 P at 1.51–1.56 Å, 0 to 2 Li at 1.91–2.40 Å, 0 to 1 Mn at 1.85–2.29 Å, 0 to 1 V at 1.93–2.08 Å

3) P-1, 225.4 Å³ per formula unit, relative energy 0.0 kcal/mol; a = 8.359 Å, b = 8.393 Å, c = 8.799 Å, α = 90.5 °, β = 117.6 °, γ = 119.9 °
   Li: 4 O at 1.93–2.06 Å
   Mn: 6 O at 2.12–2.20 Å
   V: 6 O at 1.79–2.04 Å
   P: 4 O at 1.51–1.56 Å
   O: 1 P at 1.51–1.56 Å, 0 to 2 Li at 1.93–2.06 Å, 0 to 1 Mn at 2.12–2.20 Å, 0 to 1 V at 1.79–2.04 Å

4) Ia-3, 197.5 Å³ per formula unit, relative energy 25.3 kcal/mol; a = 11.646 Å
   Li: 8 O at 2.25–2.44 Å
   Mn: 6 O at 2.08 Å
   V: 6 O at 1.94 Å
   P: 4 O at 1.51–1.57 Å
   O: 1 P at 1.51–1.57 Å, 0 to 1 Mn at 2.08 Å, 2 Li at 2.25–2.44 Å, 0 to 1 V at 1.94 Å

5) Cc, 199.1 Å³ per formula unit, relative energy 18.3 kcal/mol; a = 11.777 Å, b = 16.551 Å, c = 9.829 Å, β = 123.8 °
   Li: 5 to 6 O at 2.02–2.44 Å
   Mn: 6 O at 1.91–2.14 Å
   V: 6 O at 1.87–2.03 Å
   P: 4 O at 1.50–1.58 Å
   O: 1 P at 1.50–1.58 Å, 0 to 1 Mn at 1.91–2.14 Å, 0 to 2 Li at 2.02–2.44 Å, 0 to 1 V at 1.87–2.03 Å

6) P1, 226.1 Å³ per formula unit, relative energy 7.1 kcal/mol; a = 8.277 Å, b = 8.281 Å, c = 8.950 Å, α = 117.1 °, β = 90.2 °, γ = 119.8 °
   Li: 4 to 5 O at 1.86–2.29 Å
   Mn: 6 O at 2.08–2.32 Å
   V: 6 O at 1.80–2.04 Å
   P: 4 O at 1.49–1.60 Å
   O: 1 P at 1.49–1.60 Å, 0 to 2 Li at 1.86–2.29 Å, 0 to 1 V at 1.80–2.04 Å, 0 to 1 Mn at 2.08–2.32 Å

* * *

Li3Nb polymorphs (±0.6 kcal/mol)

1) Fm-3m, 65.8 Å³ per formula unit, relative energy 42.1 kcal/mol
   Li: 4 Li at 2.78 Å, 4 Nb at 2.78 Å
   Li: 8 Li at 2.78 Å, 6 Nb at 3.20 Å
   Nb: 14 Li at 2.78–3.20 Å
2) Cmm2, 70.6 Å³ per formula unit, relative energy 13.0 kcal/mol
   Li: 6 Li at 2.52–2.84 Å, 4 Nb at 3.11 Å
   Li: 6 Li at 2.52–2.84 Å, 4 Nb at 3.10–3.12 Å
   Nb: 2 Nb at 2.52 Å, 12 Li at 3.10–3.12 Å
3) P-1, 74.5 Å³ per formula unit, relative energy 0.0 kcal/mol
   Li: 8 Li at 2.79–3.16 Å, 2 Nb at 3.10–3.28 Å
   Li: 6 Li at 2.74–3.16 Å, 4 Nb at 2.99–3.43 Å
   Li: 6 Li at 2.79–3.04 Å, 4 Nb at 2.91–3.34 Å
   Nb: 4 Nb at 2.32–2.88 Å, 10 Li at 2.91–3.43 Å